# Crystal structures (computed, ±0.05 eV/atom)

Ba2La3Cr3Ti2O15
Space group Cmmm (No. 65), 50 atoms in the conventional cell
Cell: a = 5.547 Å, b = 27.485 Å, c = 3.907 Å
Ba ×4 at 0.0000 0.6982 0.0000; neighbours 12 O at 2.77–2.90 Å
La ×2 at 0.0000 0.5000 0.0000; neighbours 12 O at 2.61–2.77 Å
La ×4 at 0.5000 0.4029 0.0000; neighbours 12 O at 2.67–2.77 Å
Ti ×4 at 0.5000 0.3016 0.5000; neighbours 6 O at 1.93–1.98 Å
Cr ×2 at 0.5000 0.5000 0.5000; neighbours 6 O at 1.94–1.95 Å
Cr ×4 at 0.0000 0.4014 0.5000; neighbours 6 O at 1.94–1.98 Å
O ×2 at 0.5000 0.5000 0.0000; neighbours 2 Cr at 1.95 Å, 4 La at 2.67–2.77 Å
O ×4 at 0.2500 0.2500 0.5000; neighbours 2 Ti at 1.98 Å, 4 Ba at 2.79 Å
O ×4 at 0.5000 0.6965 0.0000; neighbours 2 Ti at 1.95 Å, 1 La at 2.73 Å, 3 Ba at 2.77–2.90 Å
O ×4 at 0.0000 0.4050 0.0000; neighbours 2 Cr at 1.96 Å, 3 La at 2.61–2.77 Å, 1 Ba at 2.84 Å
O ×8 at 0.7364 0.3530 0.5000; neighbours 1 Ti at 1.93 Å, 1 Cr at 1.98 Å, 2 La at 2.72 Å, 2 Ba at 2.82 Å
O ×8 at 0.2507 0.4506 0.5000; neighbours 2 Cr at 1.94 Å, 4 La at 2.73–2.76 Å
Volume 297.9 Å³ per formula unit, formation energy -3.256 eV/atom

Sr2Mg3Al
Space group P6_3/mmc (No. 194), 24 atoms in the conventional cell
Cell: a = 6.237 Å, c = 20.432 Å
Sr ×4 at 0.6667 0.3333 0.1546; neighbours 9 Mg at 3.64–3.68 Å, 3 Al at 3.64 Å, 4 Sr at 3.79–3.90 Å
Sr ×4 at 0.0000 0.0000 0.5966; neighbours 9 Mg at 3.63–3.69 Å, 3 Al at 3.66 Å, 4 Sr at 3.79–3.95 Å
Mg ×6 at 0.3380 0.1690 0.7500; neighbours 2 Al at 3.04 Å, 4 Mg at 3.07–3.16 Å, 6 Sr at 3.63–3.68 Å
Mg ×6 at 0.0000 0.5000 0.5000; neighbours 4 Mg at 3.12 Å, 2 Al at 3.19 Å, 6 Sr at 3.64–3.69 Å
Al ×4 at 0.6667 0.3333 0.6292; neighbours 6 Mg at 3.04–3.19 Å, 6 Sr at 3.64–3.66 Å
Volume 172.1 Å³ per formula unit, formation energy -0.139 eV/atom